Crystal structure (computed, ±1.2 kcal/mol per atom)

Fe12Cu2Al37
Space group Cm (No. 8), 102 atoms in the conventional cell
Cell: a = 15.506 Å, b = 7.887 Å, c = 12.427 Å, β = 108.11 °
Al ×2 at 0.8222 0.5000 0.2820
Al ×2 at 0.6753 0.0000 0.7232
Al ×4 at 0.6796 0.2812 0.3379
Al ×4 at 0.8193 0.2135 0.6627
Al ×4 at 0.9894 0.2781 0.3346
Al ×4 at 0.5103 0.2304 0.6698
Al ×2 at 0.7595 0.0000 0.0407
Al ×2 at 0.7328 0.5000 0.9384
Al ×4 at 0.8662 0.2921 0.1092
Al ×4 at 0.6279 0.2224 0.8874
Al ×4 at 0.8689 0.2911 0.4791
Al ×4 at 0.6318 0.2074 0.5236
Al ×4 at 0.6868 0.2858 0.1111
Al ×4 at 0.8147 0.2137 0.8873
Al ×4 at 0.9998 0.7492 0.0017
Al ×2 at 0.6933 0.0000 0.2262
Al ×2 at 0.8096 0.5000 0.7705
Al ×2 at 0.7664 0.0000 0.4589
Al ×2 at 0.7336 0.5000 0.5405
Al ×2 at 0.9809 0.5000 0.8309
Al ×2 at 0.5212 0.0000 0.1690
Al ×2 at 0.9417 0.0000 0.8262
Al ×2 at 0.5666 0.5000 0.1760
Al ×2 at 0.9292 0.0000 0.4213
Al ×2 at 0.5752 0.5000 0.5874
Al ×2 at 0.9165 0.0000 0.2141
Fe ×2 at 0.9094 0.0000 0.0104
Fe ×2 at 0.5912 0.5000 0.9955
Fe ×2 at 0.9118 0.0000 0.6128
Fe ×2 at 0.5844 0.5000 0.3824
Fe ×2 at 0.8979 0.5000 0.6299
Fe ×2 at 0.6032 0.0000 0.3705
Fe ×4 at 0.8200 0.2057 0.2774
Fe ×4 at 0.6842 0.2923 0.7226
Fe ×2 at 0.5978 0.0000 0.0131
Fe ×2 at 0.9021 0.5000 0.9860
Cu ×2 at 0.5796 0.5000 0.7826
Cu ×2 at 0.5011 0.0000 0.5029
Volume 722.2 Å³ per formula unit, formation energy -330 kcal/mol

---

Crystal structures (±0.03 eV/atom)

Eu2AlTaO6
Space group Fm-3m (No. 225), 40 atoms in the conventional cell
Cell: a = 7.752 Å
Eu ×8 at 0.7500 0.2500 0.2500; neighbours 12 O at 2.74 Å
Ta ×4 at 0.5000 0.5000 0.0000; neighbours 6 O at 1.97 Å
Al ×4 at 0.0000 0.5000 0.0000; neighbours 6 O at 1.90 Å
O ×24 at 0.7454 0.0000 0.0000; neighbours 1 Al at 1.90 Å, 1 Ta at 1.97 Å, 4 Eu at 2.74 Å
Volume 116.4 Å³ per formula unit, formation energy -3.444 eV/atom
Same arrangement of atoms: Ba2ZnWO6, Cs2NaInBr6, Ba2LaPaO6, K2CuCeI6

MgTmSe3
Space group R-3 (No. 148), 30 atoms in the conventional cell
Cell: a = 6.959 Å, c = 17.979 Å
Tm ×6 at 0.3333 0.6667 0.0117; neighbours 6 Se at 2.76–2.81 Å
Mg ×6 at 0.0000 0.0000 0.1520; neighbours 6 Se at 2.63–2.79 Å
Se ×18 at 0.3194 0.0071 0.2477; neighbours 2 Mg at 2.63–2.79 Å, 2 Tm at 2.76–2.81 Å
Volume 125.7 Å³ per formula unit, formation energy -1.425 eV/atom
Same arrangement of atoms: LiFeF3, MgScS3, NiMnO3, CoNiO3

WSeS
Space group P3m1 (No. 156), 12 atoms in the conventional cell
Cell: a = 3.211 Å, c = 34.148 Å
W ×1 at 0.0000 0.0000 0.1006; neighbours 6 S at 2.42 Å
W ×1 at 0.0000 0.0000 0.4653; neighbours 6 Se at 2.51 Å
W ×1 at 0.3333 0.6667 0.2799; neighbours 6 S at 2.42 Å
W ×1 at 0.3333 0.6667 0.6571; neighbours 6 Se at 2.51 Å
Se ×1 at 0.0000 0.0000 0.7067; neighbours 3 W at 2.51 Å
Se ×1 at 0.3333 0.6667 0.4157; neighbours 3 W at 2.51 Å
Se ×1 at 0.3333 0.6667 0.5150; neighbours 3 W at 2.51 Å
Se ×1 at 0.0000 0.0000 0.6074; neighbours 3 W at 2.51 Å
S ×1 at 0.0000 0.0000 0.3253; neighbours 3 W at 2.42 Å
S ×1 at 0.3333 0.6667 0.0553; neighbours 3 W at 2.42 Å
S ×1 at 0.3333 0.6667 0.1460; neighbours 3 W at 2.42 Å
S ×1 at 0.0000 0.0000 0.2345; neighbours 3 W at 2.42 Å
Volume 76.2 Å³ per formula unit, formation energy -0.734 eV/atom
Same arrangement of atoms: MoSeS